Crystal structures (computed, from a machine-learned potential, ±0.05 eV/atom)

### NiTa2O6
Space group P4_2/mnm (No. 136), 18 atoms in the conventional cell
Cell: a = 4.710 Å, c = 9.088 Å
Ta ×4 at 0.5000 0.5000 0.1685; neighbours 6 O at 1.97–1.99 Å
Ni ×2 at 0.5000 0.5000 0.5000; neighbours 6 O at 2.06–2.08 Å
O ×4 at 0.1904 0.8096 0.5000; neighbours 2 Ta at 1.99 Å, 1 Ni at 2.06 Å
O ×8 at 0.2023 0.7977 0.1740; neighbours 2 Ta at 1.97–1.98 Å, 1 Ni at 2.08 Å
Volume 100.8 Å³ per formula unit, formation energy -2.701 eV/atom

### Nb2GeAs2
Space group Cm (No. 8), 10 atoms in the conventional cell
Cell: a = 4.747 Å, b = 3.499 Å, c = 11.227 Å, β = 99.87 °
Nb ×2 at 0.8984 0.0000 0.8162; neighbours 4 As at 2.61–3.10 Å, 4 Ge at 2.74–3.55 Å, 7 Nb at 2.95–4.07 Å
Nb ×2 at 0.0474 0.0000 0.1838; neighbours 4 As at 2.61–3.10 Å, 4 Ge at 2.74–3.55 Å, 7 Nb at 2.95–4.07 Å
Ge ×2 at 0.5858 0.0000 0.0000; neighbours 8 Nb at 2.74–3.55 Å
As ×2 at 0.6287 0.0000 0.3583; neighbours 4 Nb at 2.61–3.10 Å
As ×2 at 0.8396 0.5000 0.6417; neighbours 4 Nb at 2.61–3.10 Å
Volume 91.9 Å³ per formula unit, formation energy -0.256 eV/atom

### LiBeH3
Space group P-1 (No. 2), 20 atoms in the conventional cell
Cell: a = 4.649 Å, b = 6.209 Å, c = 6.446 Å, α = 96.98 °, β = 99.11 °, γ = 107.33 °
Li ×2 at 0.7552 0.3320 0.1813; neighbours 5 H at 1.83–2.04 Å
Li ×2 at 0.5933 0.3231 0.6657; neighbours 4 H at 1.83–1.88 Å
Be ×2 at 0.0915 0.2104 0.8699; neighbours 4 H at 1.41–1.44 Å
Be ×2 at 0.2261 0.1929 0.2651; neighbours 4 H at 1.41–1.44 Å
H ×2 at 0.8556 0.6131 0.6664; neighbours 1 Be at 1.41 Å, 2 Li at 1.83–1.85 Å
H ×2 at 0.7206 0.6212 0.2232; neighbours 1 Be at 1.41 Å, 2 Li at 1.83–1.84 Å
H ×2 at 0.1779 0.7416 0.0965; neighbours 1 Be at 1.41 Å, 2 Li at 1.88 Å
H ×2 at 0.4879 0.8027 0.6176; neighbours 1 Be at 1.41 Å, 2 Li at 1.83–1.95 Å
H ×2 at 0.7052 0.8090 0.9449; neighbours 2 Be at 1.44 Å, 1 Li at 2.04 Å
H ×2 at 0.0328 0.9985 0.7252; neighbours 2 Be at 1.43 Å
Volume 43.1 Å³ per formula unit, formation energy -0.288 eV/atom

### K2NaGaAs2
Space group Ibam (No. 72), 24 atoms in the conventional cell
Cell: a = 6.672 Å, b = 14.740 Å, c = 6.524 Å
K ×8 at 0.7410 0.6733 0.0000; neighbours 6 As at 3.29–3.99 Å, 2 Na at 3.43 Å, 2 Ga at 3.49 Å, 8 K at 3.97–4.75 Å
Na ×4 at 0.5000 0.5000 0.2500; neighbours 4 As at 2.93 Å, 2 Na at 3.26 Å, 2 Ga at 3.34 Å, 4 K at 3.43 Å
Ga ×4 at 0.5000 0.0000 0.2500; neighbours 4 As at 2.55 Å, 2 Na at 3.34 Å, 4 K at 3.49 Å
As ×8 at 0.2962 0.9041 0.5000; neighbours 2 Ga at 2.55 Å, 2 Na at 2.93 Å, 6 K at 3.29–3.99 Å
Volume 160.4 Å³ per formula unit, formation energy -0.606 eV/atom

### Mg6CoTiO8
Space group P4/mmm (No. 123), 16 atoms in the conventional cell
Cell: a = 4.185 Å, c = 8.523 Å
Mg ×1 at 0.5000 0.5000 0.5000; neighbours 6 O at 2.05–2.09 Å
Mg ×1 at 0.0000 0.0000 0.5000; neighbours 6 O at 2.09–2.13 Å
Mg ×4 at 0.0000 0.5000 0.7477; neighbours 6 O at 2.09–2.15 Å
Ti ×1 at 0.0000 0.0000 0.0000; neighbours 6 O at 2.09–2.13 Å
Co ×1 at 0.5000 0.5000 0.0000; neighbours 6 O at 2.09–2.21 Å
O ×2 at 0.5000 0.5000 0.7406; neighbours 5 Mg at 2.05–2.09 Å, 1 Co at 2.21 Å
O ×2 at 0.0000 0.0000 0.7498; neighbours 5 Mg at 2.09–2.13 Å, 1 Ti at 2.13 Å
O ×2 at 0.0000 0.5000 0.0000; neighbours 2 Co at 2.09 Å, 2 Ti at 2.09 Å, 2 Mg at 2.15 Å
O ×2 at 0.0000 0.5000 0.5000; neighbours 6 Mg at 2.09–2.11 Å
Volume 149.3 Å³ per formula unit, formation energy -2.795 eV/atom

### Nd2H8P2S4O15
Space group P2_1 (No. 4), 62 atoms in the conventional cell
Cell: a = 6.965 Å, b = 15.516 Å, c = 7.997 Å, β = 91.05 °
Nd ×2 at 0.4121 0.9251 0.8560; neighbours 9 O at 2.35–2.80 Å
Nd ×2 at 0.0941 0.5809 0.1924; neighbours 9 O at 2.36–2.93 Å
P ×2 at 0.8936 0.9042 0.9901; neighbours 2 O at 1.53 Å, 2 S at 2.08–2.10 Å
P ×2 at 0.5998 0.6124 0.3566; neighbours 2 O at 1.50 Å, 2 S at 2.02 Å
H ×2 at 0.1685 0.5779 0.8229; neighbours 1 O at 0.99 Å
H ×2 at 0.2705 0.8503 0.5186; neighbours 1 O at 0.96 Å
H ×2 at 0.5486 0.9779 0.2110; neighbours 1 O at 1.00 Å
H ×2 at 0.1600 0.4838 0.5204; neighbours 1 O at 1.00 Å
H ×2 at 0.6732 0.4554 0.7715; neighbours 1 O at 0.96 Å
H ×2 at 0.8038 0.9196 0.6288; neighbours 1 O at 1.00 Å
H ×2 at 0.1868 0.6779 0.8693; neighbours 1 O at 0.98 Å
H ×2 at 0.1326 0.9251 0.5620; neighbours 1 O at 0.98 Å
S ×2 at 0.8201 0.7967 0.8417; neighbours 1 O at 1.63 Å, 1 P at 2.10 Å
S ×2 at 0.6103 0.7383 0.4203; neighbours 1 P at 2.02 Å, 1 S at 2.20 Å
S ×2 at 0.8706 0.8913 0.2474; neighbours 1 O at 1.63 Å, 1 P at 2.08 Å
S ×2 at 0.6019 0.6345 0.6069; neighbours 1 P at 2.03 Å, 1 S at 2.20 Å
O ×2 at 0.4055 0.7919 0.0001; neighbours 1 O at 1.34 Å, 1 Nd at 2.37 Å
O ×2 at 0.1136 0.6681 0.4535; neighbours 1 O at 1.33 Å, 1 Nd at 2.49 Å
O ×2 at 0.0687 0.7353 0.2073; neighbours 1 O at 1.38 Å, 1 Nd at 2.41 Å
O ×2 at 0.6617 0.8458 0.7227; neighbours 1 S at 1.63 Å, 1 Nd at 2.40 Å
O ×2 at 0.7314 0.9671 0.9448; neighbours 1 P at 1.53 Å, 2 Nd at 2.41 Å
O ×2 at 0.4237 0.5718 0.2783; neighbours 1 P at 1.50 Å, 2 Nd at 2.39–2.77 Å
O ×2 at 0.1349 0.6225 0.9052; neighbours 2 H at 0.98 Å, 1 Nd at 2.41 Å
O ×2 at 0.2679 0.9076 0.5653; neighbours 2 H at 0.96–0.98 Å, 1 Nd at 2.53 Å
O ×2 at 0.2939 0.7830 0.8636; neighbours 1 O at 1.34 Å, 1 Nd at 2.35 Å
O ×2 at 0.1004 0.7439 0.3770; neighbours 2 O at 1.33–1.38 Å, 1 Nd at 2.93 Å
O ×2 at 0.0796 0.9488 0.9374; neighbours 1 P at 1.53 Å, 2 Nd at 2.45–2.59 Å
O ×2 at 0.7712 0.5715 0.2757; neighbours 1 P at 1.51 Å, 2 Nd at 2.36–2.80 Å
O ×2 at 0.5788 0.4751 0.8492; neighbours 2 H at 0.96–1.00 Å, 1 Nd at 2.48 Å
O ×2 at 0.8906 0.9670 0.5935; neighbours 2 H at 1.00 Å, 1 Nd at 2.46 Å
O ×2 at 0.2311 0.4833 0.7122; neighbours 1 S at 1.63 Å
Volume 432.1 Å³ per formula unit, formation energy -1.320 eV/atom

* * *

Crystal structures (±0.05 eV per atom)

### NaClO3
Space group P2_13 (No. 198), 20 atoms in the conventional cell
Cell: a = 6.913 Å
Na ×4 at 0.1049 0.3951 0.6049; neighbours 6 O at 2.41 Å, 3 Cl at 2.99 Å
Cl ×4 at 0.2744 0.7744 0.7256; neighbours 3 O at 1.49 Å, 3 Na at 2.99 Å
O ×12 at 0.2418 0.8577 0.9213; neighbours 1 Cl at 1.49 Å, 2 Na at 2.41 Å
Volume 82.6 Å³ per formula unit, formation energy -3.61 eV per formula unit

---

### Pr2Fe14C
Space group P4_2/mnm (No. 136), 68 atoms in the conventional cell
Cell: a = 8.761 Å, c = 11.950 Å
Pr ×4 at 0.2393 0.7607 0.5000; neighbours 16 Fe at 3.01–3.23 Å, 2 C at 3.36 Å, 2 Pr at 3.68 Å
Pr ×4 at 0.6426 0.6426 0.5000; neighbours 1 C at 2.85 Å, 16 Fe at 3.03–3.37 Å, 3 Pr at 3.53–3.68 Å
Fe ×4 at 0.0000 0.5000 0.5000; neighbours 8 Fe at 2.47–2.52 Å, 4 Pr at 3.10–3.37 Å
Fe ×4 at 0.5000 0.5000 0.1069; neighbours 2 C at 2.03 Å, 9 Fe at 2.48–2.80 Å, 2 Pr at 3.23 Å
Fe ×8 at 0.1830 0.8170 0.2550; neighbours 12 Fe at 2.62–2.80 Å, 2 Pr at 3.01–3.09 Å
Fe ×8 at 0.4025 0.5975 0.2921; neighbours 9 Fe at 2.38–2.76 Å, 3 Pr at 3.20–3.28 Å
Fe ×16 at 0.1410 0.5355 0.3233; neighbours 10 Fe at 2.38–2.63 Å, 2 Pr at 3.02–3.24 Å
Fe ×16 at 0.9345 0.7256 0.3779; neighbours 1 C at 2.02 Å, 10 Fe at 2.47–2.92 Å, 2 Pr at 3.03–3.06 Å
C ×4 at 0.8726 0.8726 0.5000; neighbours 6 Fe at 2.02 Å, 3 Pr at 2.85–3.36 Å
Volume 229.3 Å³ per formula unit, formation energy -0.04 eV per formula unit
Same arrangement of atoms: Nd2Fe14C, Gd2Fe14B, Nd2Co14B, Pr2Fe14B

---

### RbMg6W
Space group P-6m2 (No. 187), 8 atoms in the conventional cell
Cell: a = 6.391 Å, c = 5.123 Å
Rb ×1 at 0.0000 0.0000 0.5000; neighbours 12 Mg at 3.20–3.22 Å, 6 W at 4.49 Å, 2 Rb at 5.12 Å
Mg ×3 at 0.4828 0.9656 0.5000; neighbours 8 Mg at 2.87–3.52 Å, 2 W at 3.05 Å, 2 Rb at 3.20 Å
Mg ×3 at 0.8242 0.6484 0.0000; neighbours 8 Mg at 3.02–3.37 Å, 2 W at 3.20 Å, 2 Rb at 3.22 Å
W ×1 at 0.3333 0.6667 0.0000; neighbours 12 Mg at 3.05–3.20 Å, 6 Rb at 4.49 Å
Volume 181.2 Å³ per formula unit, formation energy 4.36 eV per formula unit
Same arrangement of atoms: Mg6LaHf

---

### YZn
Space group Fm-3m (No. 225), 8 atoms in the conventional cell
Cell: a = 5.888 Å
Y ×4 at 0.5000 0.0000 0.0000; neighbours 6 Zn at 2.94 Å, 12 Y at 4.16 Å
Zn ×4 at 0.5000 0.5000 0.0000; neighbours 6 Y at 2.94 Å
Volume 51.0 Å³ per formula unit, formation energy -0.10 eV per formula unit
Same arrangement of atoms: MgCe, CeBi, GdTe, PuB